Crystal structure (calculated, from a machine-learned potential, ±0.03 eV/atom)

### CoPt3O6
Space group Cmmm (No. 65), 20 atoms in the conventional cell
Cell: a = 7.055 Å, b = 9.887 Å, c = 3.147 Å
Co ×2 at 0.5000 0.0000 0.5000; neighbours 8 O at 2.16–2.38 Å
Pt ×2 at 0.0000 0.0000 0.5000; neighbours 4 O at 1.96 Å
Pt ×4 at 0.2500 0.2500 0.0000; neighbours 6 O at 2.00–2.03 Å
O ×4 at 0.5000 0.1491 0.0000; neighbours 2 Pt at 2.03 Å, 2 Co at 2.16 Å
O ×8 at 0.2136 0.1270 0.5000; neighbours 3 Pt at 1.96–2.00 Å, 1 Co at 2.38 Å
Volume 109.7 Å³ per formula unit, formation energy -0.738 eV/atom